# Polymorphs of Na6ScTa3Si6O24 (computed, ±30 kJ/mol)

A) P1, 507.7 Å³ per formula unit, relative energy 5.7 kJ/mol; a = 8.954 Å, b = 8.961 Å, c = 21.914 Å, α = 89.8 °, β = 89.9 °, γ = 60.0 °
   Na: 6 to 8 O at 2.33–3.04 Å
   Sc: 6 O at 2.00–2.17 Å
   Ta: 6 O at 1.88–2.05 Å
   Si: 4 O at 1.58–1.67 Å
   O: 1 Si at 1.58–1.67 Å, 0 to 1 Sc at 2.00–2.17 Å, 0 to 3 Na at 2.33–3.04 Å, 0 to 1 Ta at 1.88–2.05 Å

B) P1, 507.8 Å³ per formula unit, relative energy 0.0 kJ/mol; a = 8.917 Å, b = 8.941 Å, c = 8.948 Å, α = 90.6 °, β = 119.9 °, γ = 119.4 °
   Na: 6 to 8 O at 2.28–2.89 Å
   Sc: 6 O at 2.01–2.19 Å
   Ta: 6 O at 1.88–2.06 Å
   Si: 4 O at 1.58–1.65 Å
   O: 1 Si at 1.58–1.65 Å, 0 to 1 Ta at 1.88–2.06 Å, 0 to 3 Na at 2.28–2.89 Å, 0 to 1 Sc at 2.01–2.19 Å

* * *

# Polymorphs of Na6Y3TaSi2P4O24 (±7 meV/atom)

A) P1, 535.7 Å³ per formula unit, relative energy 5 meV/atom
   Na: 6 to 8 O at 2.29–2.98 Å
   Y: 6 to 7 O at 2.14–3.10 Å
   Ta: 6 O at 1.88–2.07 Å
   Si: 4 O at 1.59–1.72 Å
   P: 4 O at 1.51–1.58 Å
   O: 0 to 1 P at 1.51–1.58 Å, 0 to 2 Y at 2.14–3.10 Å, 0 to 3 Na at 2.29–2.98 Å, 0 to 1 Si at 1.59–1.72 Å, 0 to 1 Ta at 1.88–2.07 Å
B) P1, 542.6 Å³ per formula unit, relative energy 0 meV/atom
   Na: 5 to 9 O at 2.24–3.04 Å
   Y: 6 to 7 O at 2.13–2.63 Å
   Ta: 6 O at 1.86–2.09 Å
   Si: 4 O at 1.58–1.69 Å
   P: 4 O at 1.50–1.57 Å
   O: 0 to 1 Si at 1.58–1.69 Å, 0 to 2 Y at 2.13–2.63 Å, 0 to 3 Na at 2.24–3.04 Å, 0 to 1 P at 1.50–1.57 Å, 0 to 1 Ta at 1.86–2.09 Å

* * *

# Polymorphs of Na6YNb3Si6O24 (±30 kJ/mol)

A) P1, 515.8 Å³ per formula unit, relative energy 0.0 kJ/mol; a = 8.959 Å, b = 8.966 Å, c = 9.005 Å, α = 60.1 °, β = 60.2 °, γ = 60.7 °
   Na: 6 to 8 O at 2.28–3.00 Å
   Y: 6 O at 2.15–2.33 Å
   Nb: 6 O at 1.87–2.08 Å
   Si: 4 O at 1.58–1.68 Å
   O: 1 Si at 1.58–1.68 Å, 0 to 1 Nb at 1.87–2.08 Å, 0 to 3 Na at 2.28–3.00 Å, 0 to 1 Y at 2.15–2.33 Å
B) P1, 515.4 Å³ per formula unit, relative energy 28.1 kJ/mol; a = 9.001 Å, b = 9.012 Å, c = 21.989 Å, α = 89.7 °, β = 89.9 °, γ = 60.1 °
   Na: 6 to 8 O at 2.29–3.05 Å
   Y: 6 O at 2.12–2.31 Å
   Nb: 6 O at 1.87–2.07 Å
   Si: 4 O at 1.58–1.68 Å
   O: 1 Si at 1.58–1.68 Å, 0 to 1 Y at 2.12–2.31 Å, 0 to 3 Na at 2.29–3.05 Å, 0 to 1 Nb at 1.87–2.07 Å